## Relaxed crystal structures (computed, from a machine-learned potential, ±1.2 kcal/mol per atom)

Ca2MgAg3
Space group P6_3/mmc (No. 194), 12 atoms in the conventional cell
Cell: a = 5.905 Å, c = 9.004 Å
Ca ×4 at 0.6667 0.3333 0.9399; neighbours 9 Ag at 3.26–3.41 Å, 4 Ca at 3.42–3.58 Å, 3 Mg at 3.45 Å
Mg ×2 at 0.0000 0.0000 0.0000; neighbours 6 Ag at 2.84 Å, 6 Ca at 3.45 Å
Ag ×6 at 0.1691 0.3383 0.7500; neighbours 2 Mg at 2.84 Å, 4 Ag at 2.91–3.00 Å, 6 Ca at 3.26–3.41 Å
Volume 135.9 Å³ per formula unit, formation energy -29 kcal/mol

---

AgCa2Mn2V3O12
Space group I4_1/acd (No. 142), 160 atoms in the conventional cell, origin choice 2
Cell: a = 12.509 Å, c = 12.606 Å
Ca ×16 at 0.8790 0.5000 0.7500; neighbours 8 O at 2.43–2.55 Å
Mn ×16 at 0.7500 0.2500 0.7500; neighbours 6 O at 2.12–2.16 Å
V ×16 at 0.7500 0.3785 0.0000; neighbours 4 O at 1.71–1.74 Å
V ×8 at 0.0000 0.7500 0.6250; neighbours 4 O at 1.72 Å
Ag ×8 at 0.0000 0.7500 0.3750; neighbours 8 O at 2.55–2.59 Å
O ×32 at 0.0593 0.6556 0.5445; neighbours 1 V at 1.72 Å, 1 Mn at 2.16 Å, 1 Ca at 2.47 Å, 1 Ag at 2.55 Å
O ×32 at 0.0420 0.5498 0.8424; neighbours 1 V at 1.71 Å, 1 Mn at 2.15 Å, 1 Ca at 2.43 Å, 1 Ag at 2.59 Å
O ×32 at 0.8427 0.4664 0.9463; neighbours 1 V at 1.74 Å, 1 Mn at 2.12 Å, 2 Ca at 2.44–2.55 Å
Volume 246.6 Å³ per formula unit, formation energy -1163 kcal/mol